Crystal structures (calculated, from a machine-learned potential, ±3 kJ/mol per atom)

### NaVSi2O6
Space group C2/c (No. 15), 40 atoms in the conventional cell
Cell: a = 9.608 Å, b = 8.684 Å, c = 5.281 Å, β = 106.73 °
Na ×4 at 0.5000 0.8014 0.2500; neighbours 8 O at 2.36–2.79 Å
V ×4 at 0.5000 0.4057 0.2500; neighbours 6 O at 1.94–2.07 Å
Si ×8 at 0.7083 0.9090 0.7589; neighbours 4 O at 1.60–1.64 Å
O ×8 at 0.1155 0.0808 0.1463; neighbours 1 Si at 1.62 Å, 2 V at 2.05–2.07 Å, 1 Na at 2.36 Å
O ×8 at 0.6383 0.2579 0.1910; neighbours 1 Si at 1.60 Å, 1 V at 1.94 Å, 1 Na at 2.38 Å
O ×8 at 0.6474 0.0102 0.4859; neighbours 2 Si at 1.64 Å, 2 Na at 2.41–2.79 Å
Volume 105.5 Å³ per formula unit, formation energy -2828 kJ/mol

### NaYSiO4
Space group Pnma (No. 62), 28 atoms in the conventional cell
Cell: a = 11.119 Å, b = 6.388 Å, c = 5.108 Å
Na ×4 at 0.0000 0.5000 0.0000; neighbours 6 O at 2.36–2.45 Å
Y ×4 at 0.7199 0.2500 0.0013; neighbours 6 O at 2.20–2.32 Å
Si ×4 at 0.5988 0.7500 0.0636; neighbours 4 O at 1.61–1.66 Å
O ×4 at 0.8879 0.2500 0.2504; neighbours 1 Si at 1.61 Å, 1 Y at 2.26 Å, 2 Na at 2.40 Å
O ×4 at 0.9618 0.7500 0.3299; neighbours 1 Si at 1.62 Å, 1 Y at 2.20 Å, 2 Na at 2.36 Å
O ×8 at 0.6704 0.5519 0.2037; neighbours 1 Si at 1.66 Å, 2 Y at 2.26–2.32 Å, 1 Na at 2.45 Å
Volume 90.7 Å³ per formula unit, formation energy -2262 kJ/mol

### NaY9Si6O26
Space group P3 (No. 143), 42 atoms in the conventional cell
Cell: a = 9.293 Å, c = 6.753 Å
Na ×1 at 0.3333 0.6667 0.4936; neighbours 9 O at 2.39–2.90 Å
Y ×3 at 0.2356 0.2342 0.7490; neighbours 7 O at 2.18–2.75 Å
Y ×3 at 0.7599 0.7652 0.2513; neighbours 7 O at 2.21–2.57 Å
Y ×1 at 0.6667 0.3333 0.9981; neighbours 9 O at 2.29–2.68 Å
Y ×1 at 0.6667 0.3333 0.5004; neighbours 9 O at 2.29–2.72 Å
Y ×1 at 0.3333 0.6667 0.0006; neighbours 9 O at 2.30–2.78 Å
Si ×3 at 0.3723 0.9706 0.7497; neighbours 4 O at 1.61–1.63 Å
Si ×3 at 0.6293 0.0268 0.2468; neighbours 4 O at 1.59–1.64 Å
O ×3 at 0.2493 0.9114 0.9408; neighbours 1 Si at 1.63 Å, 3 Y at 2.26–2.78 Å
O ×3 at 0.7497 0.0945 0.4402; neighbours 1 Si at 1.63 Å, 3 Y at 2.29–2.72 Å
O ×3 at 0.7537 0.1023 0.0568; neighbours 1 Si at 1.63 Å, 3 Y at 2.31–2.68 Å
O ×3 at 0.2447 0.9200 0.5653; neighbours 1 Si at 1.62 Å, 2 Y at 2.25–2.36 Å, 1 Na at 2.90 Å
O ×3 at 0.5280 0.1289 0.2504; neighbours 1 Si at 1.64 Å, 3 Y at 2.36–2.39 Å
O ×3 at 0.4771 0.8759 0.7617; neighbours 1 Si at 1.61 Å, 2 Y at 2.33–2.36 Å, 1 Na at 2.50 Å
O ×1 at 0.0000 0.0000 0.7602; neighbours 3 Y at 2.18 Å
O ×1 at 0.0000 0.0000 0.2518; neighbours 3 Y at 2.21 Å
O ×3 at 0.4947 0.1708 0.7484; neighbours 1 Si at 1.62 Å, 3 Y at 2.29–2.75 Å
O ×3 at 0.5215 0.8299 0.2379; neighbours 1 Si at 1.59 Å, 2 Y at 2.30–2.57 Å, 1 Na at 2.39 Å
Volume 505.0 Å³ per formula unit, formation energy -14920 kJ/mol

### Na8Y3Si12O36
Space group P-1 (No. 2), 118 atoms in the conventional cell
Cell: a = 12.738 Å, b = 13.523 Å, c = 13.618 Å, α = 110.23 °, β = 107.88 °, γ = 108.82 °
Na ×1 at 0.5000 0.0000 0.0000; neighbours 6 O at 2.38–2.63 Å
Na ×1 at 0.0000 0.0000 0.0000; neighbours 6 O at 2.35–2.90 Å
Na ×2 at 0.5801 0.0066 0.8011; neighbours 6 O at 2.34–3.01 Å
Na ×2 at 0.5719 0.7950 0.0005; neighbours 6 O at 2.31–2.78 Å
Na ×2 at 0.7794 0.2050 0.2078; neighbours 5 O at 2.32–2.91 Å
Na ×2 at 0.0913 0.7986 0.9998; neighbours 6 O at 2.38–2.61 Å
Na ×2 at 0.2876 0.2146 0.2097; neighbours 5 O at 2.27–2.79 Å
Na ×2 at 0.0903 0.0057 0.7914; neighbours 6 O at 2.30–2.83 Å
Na ×2 at 0.2558 0.0016 0.9992; neighbours 6 O at 2.34–2.45 Å
Y ×2 at 0.9883 0.2469 0.4897; neighbours 6 O at 2.18–2.38 Å
Y ×2 at 0.7543 0.2492 0.7550; neighbours 6 O at 2.17–2.36 Å
Y ×2 at 0.4916 0.4927 0.7314; neighbours 6 O at 2.16–2.47 Å
Si ×2 at 0.4990 0.2475 0.8097; neighbours 4 O at 1.60–1.63 Å
Si ×2 at 0.2496 0.5591 0.7589; neighbours 4 O at 1.60–1.63 Å
Si ×2 at 0.6808 0.1903 0.4295; neighbours 4 O at 1.59–1.64 Å
Si ×2 at 0.9947 0.8055 0.2458; neighbours 4 O at 1.59–1.63 Å
Si ×2 at 0.1823 0.4248 0.1876; neighbours 4 O at 1.58–1.65 Å
Si ×2 at 0.7521 0.7625 0.5696; neighbours 4 O at 1.58–1.65 Å
Si ×2 at 0.2078 0.0005 0.2573; neighbours 4 O at 1.59–1.68 Å
Si ×2 at 0.2105 0.2785 0.9875; neighbours 4 O at 1.61–1.63 Å
Si ×2 at 0.9532 0.7483 0.7451; neighbours 4 O at 1.59–1.66 Å
Si ×2 at 0.7209 0.2764 0.0060; neighbours 4 O at 1.60–1.67 Å
Si ×2 at 0.4461 0.7397 0.7404; neighbours 4 O at 1.59–1.66 Å
Si ×2 at 0.7058 0.9935 0.2656; neighbours 4 O at 1.60–1.67 Å
O ×2 at 0.5586 0.2197 0.7219; neighbours 1 Si at 1.60 Å, 1 Y at 2.26 Å
O ×2 at 0.3431 0.5043 0.7892; neighbours 1 Si at 1.62 Å, 1 Y at 2.29 Å
O ×2 at 0.8269 0.2771 0.4845; neighbours 1 Si at 1.59 Å, 1 Y at 2.21 Å
O ×2 at 0.0522 0.7168 0.2200; neighbours 1 Si at 1.59 Å, 1 Y at 2.25 Å
O ×2 at 0.3249 0.4680 0.2689; neighbours 1 Si at 1.58 Å, 1 Y at 2.23 Å
O ×2 at 0.8495 0.8018 0.5170; neighbours 1 Si at 1.65 Å, 1 Y at 2.38 Å
O ×2 at 0.3679 0.9460 0.6717; neighbours 2 Si at 1.63–1.67 Å, 1 Na at 2.39 Å
O ×2 at 0.4183 0.7319 0.0600; neighbours 2 Si at 1.63–1.67 Å, 1 Na at 2.36 Å
O ×2 at 0.6912 0.3303 0.2647; neighbours 2 Si at 1.63–1.66 Å, 1 Na at 2.36 Å
O ×2 at 0.8646 0.6670 0.9525; neighbours 2 Si at 1.63–1.65 Å, 1 Na at 2.58 Å
O ×2 at 0.1856 0.2622 0.3239; neighbours 2 Si at 1.63–1.66 Å, 1 Na at 2.37 Å
O ×2 at 0.9305 0.0668 0.7461; neighbours 2 Si at 1.63–1.68 Å, 1 Na at 2.42 Å
O ×2 at 0.7856 0.8318 0.9948; neighbours 1 Si at 1.61 Å, 5 Na at 2.42–2.90 Å
O ×2 at 0.9596 0.1251 0.1357; neighbours 1 Si at 1.60 Å, 4 Na at 2.32–2.43 Å
O ×2 at 0.8204 0.9919 0.8615; neighbours 1 Si at 1.59 Å, 5 Na at 2.34–3.01 Å
O ×2 at 0.3234 0.0043 0.8563; neighbours 1 Si at 1.60 Å, 5 Na at 2.31–2.83 Å
O ×2 at 0.3027 0.8457 0.9907; neighbours 1 Si at 1.60 Å, 5 Na at 2.32–2.63 Å
O ×2 at 0.4672 0.1364 0.1376; neighbours 1 Si at 1.59 Å, 4 Na at 2.34–2.38 Å
O ×2 at 0.8593 0.5644 0.3594; neighbours 1 Si at 1.61 Å, 1 Y at 2.29 Å
O ×2 at 0.3126 0.8015 0.4459; neighbours 1 Si at 1.64 Å, 1 Y at 2.36 Å
O ×2 at 0.4897 0.6293 0.1888; neighbours 1 Si at 1.62 Å, 1 Y at 2.30 Å
O ×2 at 0.3568 0.3530 0.5509; neighbours 1 Si at 1.58 Å, 1 Y at 2.16 Å
O ×2 at 0.9932 0.1852 0.6295; neighbours 1 Si at 1.61 Å, 1 Y at 2.32 Å
O ×2 at 0.8062 0.4457 0.7932; neighbours 1 Si at 1.63 Å, 1 Y at 2.34 Å
O ×2 at 0.8008 0.3005 0.9387; neighbours 1 Si at 1.60 Å, 1 Y at 2.17 Å, 1 Na at 2.38 Å
O ×2 at 0.5093 0.6544 0.7242; neighbours 1 Si at 1.60 Å, 1 Y at 2.16 Å, 1 Na at 2.27 Å
O ×2 at 0.8530 0.0597 0.3534; neighbours 1 Si at 1.60 Å, 1 Y at 2.19 Å, 1 Na at 2.30 Å
O ×2 at 0.2849 0.9299 0.2741; neighbours 1 Si at 1.60 Å, 1 Y at 2.17 Å, 1 Na at 2.34 Å
O ×2 at 0.3636 0.3599 0.0569; neighbours 1 Si at 1.63 Å, 1 Na at 2.46 Å, 1 Y at 2.47 Å
O ×2 at 0.0130 0.7234 0.6583; neighbours 1 Si at 1.59 Å, 1 Y at 2.18 Å, 1 Na at 2.33 Å
O ×2 at 0.7902 0.3899 0.1416; neighbours 2 Si at 1.60–1.65 Å, 1 Na at 2.91 Å
O ×2 at 0.4139 0.7678 0.6294; neighbours 2 Si at 1.61–1.65 Å, 1 Na at 2.78 Å
O ×2 at 0.6409 0.8521 0.2354; neighbours 2 Si at 1.60–1.65 Å, 1 Na at 2.78 Å
O ×2 at 0.2829 0.1357 0.3734; neighbours 2 Si at 1.60–1.64 Å, 1 Na at 2.79 Å
O ×2 at 0.1494 0.2452 0.8504; neighbours 2 Si at 1.61–1.63 Å, 1 Na at 2.82 Å
O ×2 at 0.9229 0.6436 0.7844; neighbours 2 Si at 1.60–1.65 Å, 1 Na at 2.57 Å
Volume 918.7 Å³ per formula unit, formation energy -15137 kJ/mol

### Na5Y2Si6O24
Space group P2_1 (No. 4), 74 atoms in the conventional cell
Cell: a = 9.299 Å, b = 8.942 Å, c = 12.899 Å, β = 106.38 °
Na ×2 at 0.5158 0.1454 0.0904; neighbours 6 O at 2.29–2.70 Å
Na ×2 at 0.0251 0.3261 0.6036; neighbours 6 O at 2.30–2.71 Å
Na ×2 at 0.6063 0.0671 0.5325; neighbours 6 O at 2.29–2.91 Å
Na ×2 at 0.0930 0.3983 0.0196; neighbours 6 O at 2.24–2.80 Å
Na ×2 at 0.7440 0.4882 0.2497; neighbours 6 O at 2.30–2.79 Å
Y ×2 at 0.8763 0.1934 0.1216; neighbours 6 O at 2.16–2.41 Å
Y ×2 at 0.3957 0.2813 0.6344; neighbours 6 O at 2.16–2.31 Å
Si ×2 at 0.7682 0.1526 0.3571; neighbours 4 O at 1.59–1.66 Å
Si ×2 at 0.2702 0.3222 0.8577; neighbours 4 O at 1.59–1.66 Å
Si ×2 at 0.8295 0.5642 0.0116; neighbours 4 O at 1.61–1.65 Å
Si ×2 at 0.3328 0.9073 0.5167; neighbours 4 O at 1.60–1.66 Å
Si ×2 at 0.1110 0.1409 0.4064; neighbours 4 O at 1.57–1.68 Å
Si ×2 at 0.6074 0.3286 0.8912; neighbours 4 O at 1.58–1.67 Å
O ×2 at 0.0876 0.2075 0.2808; neighbours 1 Si at 1.68 Å, 1 Y at 2.41 Å
O ×2 at 0.5881 0.2627 0.7744; neighbours 1 Si at 1.58 Å, 1 Y at 2.16 Å
O ×2 at 0.2088 0.9891 0.4143; neighbours 2 Si at 1.62–1.66 Å, 1 Na at 2.57 Å
O ×2 at 0.7039 0.4864 0.9106; neighbours 2 Si at 1.64 Å, 1 Na at 2.49 Å
O ×2 at 0.4678 0.4312 0.1406; neighbours 1 O at 1.20 Å, 2 Na at 2.61–2.70 Å
O ×2 at 0.9526 0.0492 0.6586; neighbours 1 O at 1.21 Å, 2 Na at 2.71–2.79 Å
O ×2 at 0.9413 0.0837 0.3950; neighbours 2 Si at 1.63–1.66 Å, 1 Na at 2.32 Å
O ×2 at 0.4408 0.3909 0.8975; neighbours 2 Si at 1.64–1.67 Å, 1 Na at 2.31 Å
O ×2 at 0.1755 0.2608 0.4963; neighbours 1 Si at 1.57 Å, 1 Na at 2.30 Å, 1 Y at 2.31 Å
O ×2 at 0.6724 0.2171 0.9908; neighbours 1 Si at 1.60 Å, 1 Y at 2.16 Å, 1 Na at 2.29 Å
O ×2 at 0.7776 0.2843 0.4488; neighbours 2 Si at 1.65 Å, 2 Na at 2.61–2.91 Å
O ×2 at 0.2726 0.1917 0.9497; neighbours 2 Si at 1.65 Å, 2 Na at 2.50–2.80 Å
O ×2 at 0.7399 0.2283 0.2402; neighbours 1 Si at 1.60 Å, 1 Y at 2.27 Å, 2 Na at 2.33–2.52 Å
O ×2 at 0.2386 0.2452 0.7409; neighbours 1 Si at 1.61 Å, 1 Y at 2.29 Å, 2 Na at 2.30–2.37 Å
O ×2 at 0.6562 0.0256 0.3712; neighbours 1 Si at 1.59 Å, 1 Y at 2.23 Å, 1 Na at 2.29 Å
O ×2 at 0.1554 0.4499 0.8680; neighbours 1 Si at 1.59 Å, 1 Y at 2.21 Å, 1 Na at 2.24 Å
O ×2 at 0.8992 0.4429 0.1040; neighbours 1 Si at 1.61 Å, 1 Y at 2.26 Å, 2 Na at 2.39–2.70 Å
O ×2 at 0.3986 0.0288 0.6089; neighbours 1 Si at 1.60 Å, 1 Y at 2.28 Å, 2 Na at 2.43–2.57 Å
O ×2 at 0.3527 0.1584 0.2828; neighbours 1 O at 1.20 Å
O ×2 at 0.7347 0.7599 0.7268; neighbours 1 O at 1.20 Å
O ×2 at 0.9559 0.6459 0.9686; neighbours 1 Si at 1.61 Å, 1 Y at 2.23 Å, 2 Na at 2.32–2.55 Å
O ×2 at 0.4604 0.8239 0.4774; neighbours 1 Si at 1.60 Å, 1 Y at 2.26 Å, 2 Na at 2.37–2.56 Å
O ×2 at 0.3462 0.4636 0.1490; neighbours 1 O at 1.20 Å, 1 Na at 2.54 Å
O ×2 at 0.8465 0.0574 0.6946; neighbours 1 O at 1.21 Å, 1 Na at 2.60 Å
Volume 514.5 Å³ per formula unit, formation energy -8908 kJ/mol

### NaYSi2O6
Space group C2/c (No. 15), 120 atoms in the conventional cell
Cell: a = 8.158 Å, b = 10.387 Å, c = 17.430 Å, β = 100.12 °
Na ×4 at 0.5000 0.3780 0.7500; neighbours 8 O at 2.39–2.67 Å
Na ×8 at 0.6833 0.6887 0.0838; neighbours 6 O at 2.37–2.78 Å
Y ×4 at 0.5000 0.1074 0.2500; neighbours 8 O at 2.30–2.52 Å
Y ×8 at 0.3086 0.9504 0.9291; neighbours 8 O at 2.23–3.06 Å
Si ×8 at 0.3694 0.8282 0.1022; neighbours 4 O at 1.59–1.66 Å
Si ×8 at 0.2331 0.8813 0.2437; neighbours 4 O at 1.59–1.69 Å
Si ×8 at 0.5100 0.6715 0.5994; neighbours 4 O at 1.59–1.67 Å
O ×8 at 0.7161 0.0030 0.6968; neighbours 1 Si at 1.59 Å, 2 Y at 2.24–2.42 Å, 1 Na at 2.67 Å
O ×8 at 0.4780 0.0987 0.5481; neighbours 1 Si at 1.60 Å, 2 Y at 2.31–2.34 Å, 1 Na at 2.78 Å
O ×8 at 0.8458 0.8827 0.0468; neighbours 1 Si at 1.59 Å, 1 Y at 2.23 Å, 2 Na at 2.37–2.56 Å
O ×8 at 0.1743 0.8430 0.0552; neighbours 2 Si at 1.66 Å, 2 Y at 2.85–3.06 Å
O ×8 at 0.4997 0.8225 0.6213; neighbours 1 Si at 1.62 Å, 2 Y at 2.34–2.36 Å, 1 Na at 2.55 Å
O ×8 at 0.4093 0.6797 0.1168; neighbours 1 Si at 1.59 Å, 1 Y at 2.26 Å, 2 Na at 2.39–2.41 Å
O ×8 at 0.2719 0.7599 0.7221; neighbours 1 Si at 1.59 Å, 1 Y at 2.30 Å, 2 Na at 2.45–2.65 Å
O ×8 at 0.5608 0.4117 0.1806; neighbours 2 Si at 1.65 Å, 1 Na at 2.59 Å
O ×8 at 0.6252 0.9046 0.3146; neighbours 2 Si at 1.65–1.69 Å, 1 Y at 2.52 Å
Volume 121.2 Å³ per formula unit, formation energy -3188 kJ/mol